Crystal structure (calculated, machine-learned potential, ±0.03 eV per atom)

Ca3Be2TiSi2As6O20
Space group P-3c1 (No. 165), 68 atoms in the conventional cell
Cell: a = 8.276 Å, c = 15.231 Å
Ca ×6 at 0.5914 0.0000 0.2500; neighbours 8 O at 2.40–2.53 Å
Ti ×2 at 0.0000 0.0000 0.2500; neighbours 6 O at 1.95 Å
Be ×4 at 0.3333 0.6667 0.1316; neighbours 4 O at 1.55–1.65 Å
Si ×4 at 0.3333 0.6667 0.9270; neighbours 4 O at 1.56–1.64 Å
As ×12 at 0.2960 0.0189 0.3961; neighbours 3 O at 1.75–1.83 Å
O ×12 at 0.8855 0.7786 0.6756; neighbours 1 As at 1.77 Å, 1 Ti at 1.95 Å, 1 Ca at 2.42 Å
O ×12 at 0.2786 0.4628 0.6752; neighbours 1 Be at 1.65 Å, 1 As at 1.75 Å, 2 Ca at 2.40–2.53 Å
O ×12 at 0.1284 0.5986 0.8831; neighbours 1 Si at 1.64 Å, 1 As at 1.83 Å, 1 Ca at 2.46 Å
O ×4 at 0.6667 0.3333 0.4704; neighbours 1 Be at 1.55 Å, 1 Si at 1.56 Å
Volume 451.7 Å³ per formula unit, formation energy -86.64 eV per formula unit